## Crystal structures (computed, from a machine-learned potential, ±0.7 kcal/mol per atom)

### RbAsSe2
Space group C2/c (No. 15), 64 atoms in the conventional cell
Cell: a = 23.095 Å, b = 9.838 Å, c = 9.312 Å, β = 101.99 °
Rb ×4 at 0.0000 0.4637 0.7500; neighbours 6 Se at 3.46–3.66 Å
Rb ×4 at 0.5000 0.5160 0.7500; neighbours 8 Se at 3.39–3.92 Å
Rb ×8 at 0.6998 0.4226 0.3324; neighbours 6 Se at 3.39–3.74 Å
As ×8 at 0.6520 0.8564 0.5505; neighbours 3 Se at 2.30–2.46 Å
As ×8 at 0.6077 0.1989 0.6545; neighbours 3 Se at 2.31–2.44 Å
Se ×8 at 0.6030 0.5827 0.0604; neighbours 1 As at 2.31 Å, 4 Rb at 3.39–3.40 Å
Se ×8 at 0.6962 0.2187 0.8483; neighbours 2 As at 2.43 Å, 2 Rb at 3.50–3.53 Å
Se ×8 at 0.5561 0.2217 0.9924; neighbours 1 As at 2.30 Å, 4 Rb at 3.46–3.92 Å
Se ×8 at 0.6500 0.9074 0.9640; neighbours 2 As at 2.43–2.46 Å, 3 Rb at 3.59–3.74 Å
Volume 129.3 Å³ per formula unit, formation energy −65 kcal/mol

### NaBa2Cu3S5
Space group C2/m (No. 12), 44 atoms in the conventional cell
Cell: a = 16.451 Å, b = 5.504 Å, c = 10.311 Å, β = 98.45 °
Ba ×4 at 0.7365 0.5000 0.1978; neighbours 8 S at 3.06–3.35 Å
Ba ×4 at 0.5425 0.0000 0.2097; neighbours 8 S at 3.08–3.34 Å
Na ×4 at 0.8945 0.0000 0.2652; neighbours 6 S at 2.83–2.98 Å
Cu ×4 at 0.0000 0.7619 0.5000; neighbours 4 S at 2.38–2.44 Å
Cu ×8 at 0.8308 0.7560 0.5098; neighbours 4 S at 2.39–2.46 Å
S ×8 at 0.8763 0.3078 0.0309; neighbours 1 S at 2.12 Å, 1 Na at 2.93 Å, 4 Ba at 3.17–3.25 Å
S ×4 at 0.9022 0.5000 0.3778; neighbours 4 Cu at 2.38 Å, 2 Na at 2.98 Å, 2 Ba at 3.06–3.08 Å
S ×4 at 0.9297 0.0000 0.6491; neighbours 4 Cu at 2.41–2.44 Å, 1 Na at 2.90 Å, 3 Ba at 3.12–3.35 Å
S ×4 at 0.7387 0.0000 0.3514; neighbours 4 Cu at 2.41–2.46 Å, 1 Na at 2.83 Å, 3 Ba at 3.17–3.34 Å
Volume 230.9 Å³ per formula unit, formation energy −320 kcal/mol